Relaxed crystal structures (computed, ±0.05 eV per atom)

LiH6C3N2Br
Space group P2_1/c (No. 14), 52 atoms in the conventional cell
Cell: a = 4.161 Å, b = 17.365 Å, c = 8.715 Å, β = 100.00 °
Li ×4 at 0.7364 0.4384 0.9369
H ×4 at 0.7557 0.1537 0.1272
H ×4 at 0.7520 0.0950 0.9592
H ×4 at 0.4105 0.0966 0.0558
H ×4 at 0.1503 0.2289 0.7205
H ×4 at 0.0678 0.1366 0.7931
H ×4 at 0.4048 0.1487 0.6969
C ×4 at 0.6050 0.1312 0.0223
C ×4 at 0.2590 0.1763 0.7740
C ×4 at 0.6032 0.2627 0.9367
Br ×4 at 0.1860 0.4885 0.8072
N ×4 at 0.7176 0.3242 0.9464
N ×4 at 0.4590 0.1953 0.9248
Volume 155.0 Å³ per formula unit, formation energy -3.66 eV per formula unit

LiH20C8BrO4
Space group C2/c (No. 15), 136 atoms in the conventional cell
Cell: a = 12.880 Å, b = 7.781 Å, c = 12.043 Å, β = 95.70 °
Li ×4 at 0.0000 0.0640 0.7500
H ×8 at 0.9248 0.2276 0.0290
H ×8 at 0.8976 0.3550 0.9063
H ×8 at 0.1675 0.2703 0.9077
H ×8 at 0.0711 0.4347 0.8948
H ×8 at 0.1001 0.3268 0.0255
H ×8 at 0.2635 0.6302 0.9099
H ×8 at 0.3621 0.4678 0.9238
H ×8 at 0.2803 0.4874 0.6298
H ×8 at 0.2773 0.3554 0.7493
H ×8 at 0.1908 0.5360 0.7298
C ×8 at 0.9197 0.2268 0.9378
C ×8 at 0.0936 0.3121 0.9347
C ×8 at 0.3421 0.5956 0.8901
C ×8 at 0.2685 0.4867 0.7181
Br ×4 at 0.0000 0.7315 0.7500
O ×8 at 0.0183 0.1833 0.9015
O ×8 at 0.3463 0.5950 0.7729
Volume 300.2 Å³ per formula unit, formation energy -15.08 eV per formula unit

MgH20C4N8Br2O6
Space group P1 (No. 1), 82 atoms in the conventional cell
Cell: a = 10.216 Å, b = 10.329 Å, c = 10.546 Å, α = 119.03 °, β = 91.32 °, γ = 90.29 °
Mg: neighbours 6 O at 1.99–2.28 Å
H: neighbours 0 to 1 N at 1.01–1.05 Å, 0 to 1 O at 0.97 Å, 0 to 1 H at 0.74 Å
C: neighbours 1 O at 1.13–1.24 Å, 0 to 2 N at 1.32 Å
N: neighbours 0 to 1 C at 1.32 Å, 0 to 1 N at 1.43–1.53 Å, 0 to 4 H at 1.01–1.05 Å
O: neighbours 0 to 1 C at 1.13–1.24 Å, 1 Mg at 1.99–2.28 Å, 0 to 2 H at 0.97 Å
Volume 486.3 Å³ per formula unit, formation energy -15.20 eV per formula unit

MgH40C10N20Br2O10
Space group P2_1/c (No. 14), 166 atoms in the conventional cell
Cell: a = 9.565 Å, b = 7.134 Å, c = 23.358 Å, β = 94.61 °
Mg ×2 at 0.0000 0.5000 0.0000
H ×4 at 0.7678 0.2389 0.0051
H ×4 at 0.6820 0.1161 0.0564
H ×4 at 0.7347 0.1878 0.1522
H ×4 at 0.8914 0.2899 0.1722
H ×4 at 0.7460 0.1783 0.8679
H ×4 at 0.8797 0.0911 0.8301
H ×4 at 0.1047 0.0712 0.8750
H ×4 at 0.1443 0.2116 0.9352
H ×4 at 0.6050 0.8478 0.9997
H ×4 at 0.5658 0.8739 0.9260
H ×4 at 0.8516 0.5975 0.8912
H ×4 at 0.6946 0.7018 0.8640
H ×4 at 0.4870 0.8341 0.6817
H ×4 at 0.4916 0.5972 0.6730
H ×4 at 0.6436 0.9329 0.5556
H ×4 at 0.5634 0.0275 0.6134
H ×4 at 0.2871 0.5082 0.2387
H ×4 at 0.1277 0.6263 0.2356
H ×4 at 0.1327 0.0683 0.2596
H ×4 at 0.2888 0.1844 0.2468
C ×4 at 0.8440 0.2805 0.0865
C ×4 at 0.9399 0.2030 0.9081
C ×4 at 0.7341 0.7038 0.9512
C ×4 at 0.5558 0.7416 0.6062
C ×4 at 0.1128 0.3473 0.2474
Br ×4 at 0.5164 0.2575 0.2006
N ×4 at 0.7447 0.2234 0.0464
N ×4 at 0.8322 0.2207 0.1412
N ×4 at 0.8455 0.1307 0.8681
N ×4 at 0.0758 0.1708 0.9023
N ×4 at 0.6225 0.8117 0.9589
N ×4 at 0.7582 0.6555 0.8976
N ×4 at 0.4835 0.7249 0.6540
N ×4 at 0.5851 0.9155 0.5893
N ×4 at 0.1813 0.5040 0.2338
N ×4 at 0.1872 0.1889 0.2558
O ×4 at 0.9441 0.3820 0.0749
O ×4 at 0.9001 0.2967 0.9492
O ×4 at 0.8109 0.6468 0.9942
O ×4 at 0.5871 0.6000 0.5786
O ×4 at 0.9822 0.3497 0.2512
Volume 794.4 Å³ per formula unit, formation energy -48.49 eV per formula unit

MnH16C4N2Br4
Space group P2_1/c (No. 14), 108 atoms in the conventional cell
Cell: a = 8.078 Å, b = 11.637 Å, c = 16.310 Å, β = 114.83 °
Mn ×4 at 0.2585 0.7938 0.5464
H ×4 at 0.2429 0.4718 0.6134
H ×4 at 0.3939 0.4777 0.5594
H ×4 at 0.1574 0.4489 0.4946
H ×4 at 0.5899 0.3190 0.6548
H ×4 at 0.4506 0.3254 0.7157
H ×4 at 0.4798 0.1930 0.6690
H ×4 at 0.8065 0.9223 0.7311
H ×4 at 0.9657 0.4714 0.1173
H ×4 at 0.9935 0.6052 0.1524
H ×4 at 0.3273 0.2783 0.5210
H ×4 at 0.2542 0.4929 0.2397
H ×4 at 0.1433 0.5459 0.3070
H ×4 at 0.1123 0.4005 0.2691
H ×4 at 0.1939 0.2735 0.5757
H ×4 at 0.6881 0.5381 0.1154
H ×4 at 0.7849 0.4295 0.1999
C ×4 at 0.7269 0.5633 0.4406
C ×4 at 0.7995 0.9836 0.6795
C ×4 at 0.1333 0.0119 0.7528
C ×4 at 0.4689 0.2146 0.1599
Br ×4 at 0.5669 0.7917 0.0939
Br ×4 at 0.2737 0.0082 0.5615
Br ×4 at 0.1024 0.7133 0.6381
Br ×4 at 0.0591 0.7614 0.8852
N ×4 at 0.9736 0.9771 0.6698
N ×4 at 0.6922 0.6882 0.4253
Volume 347.9 Å³ per formula unit, formation energy -11.69 eV per formula unit

MoH12C4S2Br2O4
Space group P2_1/c (No. 14), 100 atoms in the conventional cell
Cell: a = 7.904 Å, b = 12.733 Å, c = 14.401 Å, β = 120.52 °
Mo ×4 at 0.8147 0.7593 0.5669
H ×4 at 0.8627 0.4279 0.4193
H ×4 at 0.6335 0.4095 0.2971
H ×4 at 0.8048 0.5065 0.3038
H ×4 at 0.5743 0.6473 0.2329
H ×4 at 0.3701 0.5673 0.2125
H ×4 at 0.4151 0.6907 0.2803
H ×4 at 0.1571 0.6021 0.3957
H ×4 at 0.0057 0.7059 0.3981
H ×4 at 0.1132 0.7166 0.3144
H ×4 at 0.2379 0.8937 0.3814
H ×4 at 0.1527 0.8961 0.4754
H ×4 at 0.4033 0.9271 0.5204
C ×4 at 0.7458 0.4665 0.3481
C ×4 at 0.4822 0.6234 0.2653
C ×4 at 0.1317 0.6866 0.3897
C ×4 at 0.2772 0.8801 0.4647
S ×4 at 0.6330 0.5599 0.3915
S ×4 at 0.3438 0.7460 0.4975
Br ×4 at 0.8088 0.6013 0.6743
Br ×4 at 0.7457 0.8793 0.4117
O ×4 at 0.0628 0.7629 0.6251
O ×4 at 0.7646 0.8465 0.6392
O ×4 at 0.4986 0.7260 0.4652
O ×4 at 0.8014 0.6380 0.4566
Volume 312.1 Å³ per formula unit, formation energy -13.39 eV per formula unit

---

Relaxed crystal structure (±5 kJ/mol per atom)

C3H10BrN
Space group P2_1/m (No. 11), 30 atoms in the conventional cell
Cell: a = 5.307 Å, b = 7.833 Å, c = 6.726 Å, β = 104.91 °
H ×2 at 0.8019 0.7500 0.5740; neighbours 1 N at 1.04 Å
H ×4 at 0.6546 0.8643 0.8469; neighbours 1 C at 1.09 Å
H ×2 at 0.9068 0.7500 0.0242; neighbours 1 C at 1.09 Å
H ×4 at 0.2271 0.9056 0.8936; neighbours 1 C at 1.09 Å
H ×4 at 0.2081 0.9022 0.6249; neighbours 1 C at 1.09 Å
H ×4 at 0.9691 0.0169 0.7179; neighbours 1 C at 1.09 Å
C ×2 at 0.7748 0.7500 0.8708; neighbours 3 H at 1.09 Å, 1 N at 1.48 Å
C ×4 at 0.0964 0.9059 0.7395; neighbours 3 H at 1.09 Å, 1 N at 1.48 Å
Br ×2 at 0.5440 0.2500 0.7016
N ×2 at 0.9331 0.7500 0.7187; neighbours 1 H at 1.04 Å, 3 C at 1.48 Å
Volume 135.1 Å³ per formula unit, formation energy −386 kJ/mol